Crystal structure (computed, from a machine-learned potential, ±0.05 eV per atom)

### KVH24S2O20
Space group Pa-3 (No. 205), 192 atoms in the conventional cell
Cell: a = 12.155 Å
K ×4 at 0.5000 0.0000 0.0000; neighbours 12 O at 3.07–3.49 Å
V ×4 at 0.0000 0.0000 0.0000; neighbours 6 O at 1.99 Å
H ×24 at 0.7070 0.0642 0.5261; neighbours 1 O at 0.99 Å
H ×24 at 0.7147 0.9409 0.4773; neighbours 1 O at 0.99 Å
H ×24 at 0.5070 0.2180 0.2143; neighbours 1 O at 0.98 Å
H ×24 at 0.6267 0.2065 0.1786; neighbours 1 O at 0.97 Å
S ×8 at 0.3241 0.1759 0.8241; neighbours 4 O at 1.47 Å
O ×24 at 0.5521 0.1947 0.1521; neighbours 2 H at 0.97 Å, 1 K at 3.07 Å
O ×24 at 0.1637 0.9999 0.9979; neighbours 2 H at 0.99 Å, 1 V at 1.99 Å
O ×24 at 0.7788 0.3282 0.0635; neighbours 1 S at 1.47 Å, 1 K at 3.49 Å
O ×8 at 0.2539 0.2539 0.2539; neighbours 1 S at 1.48 Å
Volume 449.0 Å³ per formula unit, formation energy -64.10 eV per formula unit